Lowest-energy products of mixtures of solids, 0 K (computed)

ZrCl4 + LiCl: no products of lower energy found
7 Lu2Te3 + 14 Gd = 14 GdTe + Lu11Te4 + 3 LuTe   -188 ± 40 kcal/mol
TiF4 + BiF3: no products of lower energy found
EuF3 + YF3: no products of lower energy found
3 BeCl2 + 2 Pm = 3 Be + 2 PmCl3   -105 ± 5 kcal/mol
EuI2 + Pr: no products of lower energy found

La2O3 + Nb: no products of lower energy found
NiSe + Ca → Ni + CaSe   -3.82 ± 0.12 eV
GdN + Mn: no products of lower energy found
MoS2 + OsS2: no products of lower energy found

NaF + Gd: no products of lower energy found
TmI3 + ThI4: no products of lower energy found
Ce2S3 + Ga: no products of lower energy found
CeSe2 + SrSe: no products of lower energy found